## Average Li voltages between lowest structures, 0 K (calculated, from a machine-learned potential, ±0.18 V)

composition without Li,step,Li per unit of it,voltage against Li metal (V)
Sr3Ta4O12F2,Sr3Ta4O12F2 to LiSr3Ta4O12F2,0 to 1,1.15
TiH6O2F6,TiH6O2F6 to LiTiH6O2F6,0 to 1,3.16
TiPO4F,TiPO4F to LiTiPO4F,0 to 1,2.96
VH2OF5,LiVH2OF5 to Li3V2H4O2F10,1 to 1.5,4.54
VH2OF5,Li3V2H4O2F10 to Li2VH2OF5,1.5 to 2,4.18

## Average Li voltages between lowest structures, 0 K (±0.13 V)

| composition without Li | step | Li per unit of it | voltage against Li metal (V) |
| --- | --- | --- | --- |
| VPO4F | VPO4F to LiVPO4F | 0 to 1 | 4.21 |
| VPO4F | LiVPO4F to Li2VPO4F | 1 to 2 | 2.14 |

composition without Li  step                   Li per unit of it  voltage against Li metal (V)
V4OF11                  V4OF11 to LiV4OF11     0 to 1             3.04
V4O5F7                  V4O5F7 to LiV4O5F7     0 to 1             3.43
V6O5F19                 V6O5F19 to Li5V6O5F19  0 to 5             4.56
FeSO4F                  FeSO4F to LiFeSO4F     0 to 1             3.56
SbSO4F3                 SbSO4F3 to Li2SbSO4F3  0 to 2             4.30
Ca2FeN2                 Ca2FeN2 to LiCa2FeN2   0 to 1             0.14

## Average Li voltages between lowest structures, 0 K (±0.16 V)

| composition without Li | step | Li per unit of it | voltage against Li metal (V) |
| --- | --- | --- | --- |
| Ba2Cu4EuO8 | Ba2Cu4EuO8 to LiBa2Cu4EuO8 | 0 to 1 | 2.07 |

## Average Li voltages between lowest structures, 0 K (±0.3 V)

composition without Li: Ba2Ti11O24, Ba4Ti19O44, Ba6Ti7Nb9O42
step: Ba2Ti11O24 to LiBa2Ti11O24, Li4Ba4Ti19O44 to Li6Ba4Ti19O44, Ba6Ti7Nb9O42 to Li2Ba6Ti7Nb9O42
Li per unit of it: 0 to 1, 4 to 6, 0 to 2
voltage against Li metal (V): 2.65, 2.42, 1.56

composition without Li,step,Li per unit of it,voltage against Li metal (V)
Ba6Ti7Ta9O42,Ba6Ti7Ta9O42 to Li2Ba6Ti7Ta9O42,0 to 2,1.49
Ba8Nb7O24,Ba8Nb7O24 to LiBa8Nb7O24,0 to 1,2.11